Relaxed crystal structure (calculated, machine-learned potential, ±0.05 eV/atom)

Ba7Ir12B12
Space group R-3m (No. 166), 93 atoms in the conventional cell
Cell: a = 15.292 Å, c = 8.313 Å
Ba ×18 at 0.5652 0.1303 0.1426
Ba ×3 at 0.3333 0.6667 0.1667
B ×18 at 0.8927 0.5594 0.8333
B ×18 at 0.1072 0.7738 0.8333
Ir ×18 at 0.9972 0.6639 0.3333
Ir ×18 at 0.5405 0.0810 0.6957
Volume 561.2 Å³ per formula unit, formation energy -0.442 eV/atom